# Crystal structures (computed, machine-learned potential, ±1.2 kcal/mol per atom)

### Bi16Pt11I6
Space group P42_12 (No. 90), 66 atoms in the conventional cell
Cell: a = 13.892 Å, c = 9.140 Å
Bi ×2 at 0.5000 0.0000 0.0512; neighbours 1 Pt at 2.75 Å, 4 I at 3.11 Å
Bi ×2 at 0.5000 0.0000 0.6451; neighbours 5 Pt at 2.68–3.02 Å, 4 Bi at 3.34 Å
Bi ×4 at 0.5000 0.5000 0.7209; neighbours 4 Pt at 2.83 Å, 2 I at 3.44 Å
Bi ×8 at 0.3254 0.6736 0.6797; neighbours 5 Pt at 2.85–2.97 Å, 2 I at 3.54–3.62 Å
Bi ×8 at 0.2737 0.9294 0.7043; neighbours 4 Pt at 2.78–2.98 Å, 1 Bi at 3.34 Å, 3 I at 3.53–3.68 Å
Bi ×8 at 0.2983 0.9377 0.3138; neighbours 5 Pt at 2.81–2.95 Å, 2 I at 3.64 Å
Pt ×2 at 0.5000 0.0000 0.3522; neighbours 6 Bi at 2.68–2.95 Å, 4 Pt at 3.11 Å
Pt ×4 at 0.2017 0.7983 0.5000; neighbours 6 Bi at 2.79–2.94 Å, 4 Pt at 2.87–2.91 Å
Pt ×8 at 0.4066 0.8252 0.5097; neighbours 7 Bi at 2.81–3.02 Å, 3 Pt at 2.84–3.11 Å
Pt ×8 at 0.5008 0.6438 0.4989; neighbours 6 Bi at 2.78–2.97 Å, 4 Pt at 2.81–2.91 Å
I ×4 at 0.1175 0.8825 0.0000; neighbours 4 Bi at 3.44–3.53 Å
I ×8 at 0.6960 0.8967 0.0048; neighbours 7 Bi at 3.11–3.68 Å
Volume 882.0 Å³ per formula unit, formation energy -155 kcal/mol

---

### Ta2Te4Br10O
Space group P-1 (No. 2), 17 atoms in the conventional cell
Cell: a = 6.849 Å, b = 8.692 Å, c = 9.109 Å, α = 81.39 °, β = 85.41 °, γ = 74.17 °
Ta ×2 at 0.4915 0.3563 0.3670; neighbours 1 O at 1.88 Å, 5 Br at 2.46–2.62 Å
Te ×2 at 0.9218 0.8066 0.0017; neighbours 2 Te at 2.69 Å
Te ×2 at 0.1767 0.8983 0.1593; neighbours 2 Te at 2.69 Å
Br ×2 at 0.4741 0.1581 0.1809; neighbours 1 Ta at 2.62 Å
Br ×2 at 0.6293 0.5242 0.1564; neighbours 1 Ta at 2.51 Å
Br ×2 at 0.1353 0.5228 0.2892; neighbours 1 Ta at 2.57 Å
Br ×2 at 0.8404 0.1923 0.4220; neighbours 1 Ta at 2.47 Å
Br ×2 at 0.6682 0.8039 0.4381; neighbours 1 Ta at 2.46 Å
O ×1 at 0.5000 0.5000 0.5000; neighbours 2 Ta at 1.88 Å
Volume 515.4 Å³ per formula unit, formation energy -341 kcal/mol

---

### RbSbN2
Space group Pbca (No. 61), 64 atoms in the conventional cell
Cell: a = 5.838 Å, b = 11.693 Å, c = 17.240 Å
Rb ×8 at 0.2581 0.0172 0.4360; neighbours 8 N at 2.84–3.60 Å, 1 Sb at 3.40 Å
Rb ×8 at 0.3096 0.2605 0.3149; neighbours 8 N at 2.92–3.46 Å
Sb ×8 at 0.7552 0.0066 0.3120; neighbours 4 N at 1.98 Å
Sb ×8 at 0.7924 0.2610 0.4369; neighbours 4 N at 1.97 Å, 1 Rb at 3.40 Å
N ×8 at 0.1068 0.2912 0.4747; neighbours 2 Sb at 1.97 Å, 4 Rb at 2.84–3.40 Å
N ×8 at 0.6718 0.4115 0.4034; neighbours 2 Sb at 1.98 Å, 4 Rb at 2.85–3.60 Å
N ×8 at 0.8198 0.1668 0.3419; neighbours 2 Sb at 1.98 Å, 4 Rb at 2.92–3.50 Å
N ×8 at 0.5669 0.4752 0.2167; neighbours 2 Sb at 1.98 Å, 4 Rb at 2.87–3.46 Å
Volume 73.6 Å³ per formula unit, formation energy 19 kcal/mol

---

### NaCdN
Space group P-6m2 (No. 187), 3 atoms in the conventional cell
Cell: a = 3.806 Å, c = 4.707 Å
Na ×1 at 0.6667 0.3333 0.0000; neighbours 2 N at 2.35 Å
Cd ×1 at 0.0000 0.0000 0.5000; neighbours 3 N at 2.20 Å
N ×1 at 0.6667 0.3333 0.5000; neighbours 3 Cd at 2.20 Å, 2 Na at 2.35 Å
Volume 59.1 Å³ per formula unit, formation energy 25 kcal/mol

---

### YbZn3
Space group Cmcm (No. 63), 16 atoms in the conventional cell
Cell: a = 5.784 Å, b = 12.384 Å, c = 4.280 Å
Yb ×4 at 0.0000 0.2912 0.2500; neighbours 12 Zn at 3.08–3.64 Å, 6 Yb at 3.74–4.28 Å
Zn ×8 at 0.7712 0.4352 0.7500; neighbours 6 Zn at 2.65–2.71 Å, 4 Yb at 3.08–3.64 Å
Zn ×4 at 0.0000 0.1096 0.7500; neighbours 6 Zn at 2.67–2.71 Å, 4 Yb at 3.10–3.14 Å
Volume 76.6 Å³ per formula unit, formation energy -19 kcal/mol

---

### Ba2EuNbO6
Space group Fm-3m (No. 225), 40 atoms in the conventional cell
Cell: a = 8.492 Å
Ba ×8 at 0.2500 0.7500 0.2500; neighbours 12 O at 3.01 Å
Eu ×4 at 0.0000 0.0000 0.0000; neighbours 6 O at 2.26 Å
Nb ×4 at 0.5000 0.0000 0.0000; neighbours 6 O at 1.99 Å
O ×24 at 0.0000 0.0000 0.2662; neighbours 1 Nb at 1.99 Å, 1 Eu at 2.26 Å, 4 Ba at 3.01 Å
Volume 153.1 Å³ per formula unit, formation energy -759 kcal/mol

---

### Pb2OF2
Space group P1 (No. 1), 10 atoms in the conventional cell
Cell: a = 5.604 Å, b = 5.753 Å, c = 6.059 Å, α = 102.09 °, β = 90.28 °, γ = 90.02 °
Pb ×1 at 0.2293 0.2344 0.2667; neighbours 2 O at 2.21–2.24 Å, 3 F at 2.44–2.80 Å
Pb ×1 at 0.7313 0.2640 0.6843; neighbours 2 O at 2.21–2.24 Å, 3 F at 2.45–2.77 Å
Pb ×1 at 0.2537 0.7746 0.7312; neighbours 1 O at 2.17 Å, 4 F at 2.41–2.47 Å
Pb ×1 at 0.7536 0.7253 0.2167; neighbours 1 O at 2.17 Å, 4 F at 2.40–2.47 Å
O ×1 at 0.4252 0.4503 0.5563; neighbours 3 Pb at 2.17–2.24 Å
O ×1 at 0.9267 0.0475 0.3962; neighbours 3 Pb at 2.17–2.24 Å
F ×1 at 0.4539 0.9697 0.4571; neighbours 4 Pb at 2.44–2.49 Å
F ×1 at 0.9524 0.5289 0.4911; neighbours 4 Pb at 2.45–2.49 Å
F ×1 at 0.6376 0.8925 0.8966; neighbours 3 Pb at 2.41–2.77 Å
F ×1 at 0.1362 0.6128 0.0537; neighbours 3 Pb at 2.40–2.80 Å
Volume 95.5 Å³ per formula unit, formation energy -206 kcal/mol

---

### LiNd2IrO6
Space group P2_1/c (No. 14), 20 atoms in the conventional cell
Cell: a = 5.376 Å, b = 5.750 Å, c = 9.278 Å, β = 124.93 °
Li ×2 at 0.5000 0.0000 0.5000; neighbours 6 O at 2.01–2.13 Å
Nd ×4 at 0.2688 0.0725 0.7507; neighbours 9 O at 2.34–3.16 Å
Ir ×2 at 0.0000 0.5000 0.5000; neighbours 6 O at 1.95–1.98 Å
O ×4 at 0.7674 0.2913 0.9481; neighbours 1 Ir at 1.98 Å, 1 Li at 2.13 Å, 3 Nd at 2.38–2.66 Å
O ×4 at 0.1499 0.0282 0.2466; neighbours 1 Ir at 1.95 Å, 1 Li at 2.01 Å, 3 Nd at 2.34–3.16 Å
O ×4 at 0.3491 0.3130 0.5479; neighbours 1 Ir at 1.98 Å, 1 Li at 2.12 Å, 3 Nd at 2.35–2.62 Å
Volume 117.6 Å³ per formula unit, formation energy -594 kcal/mol